## Crystal structures (calculated, machine-learned potential, ±5 kJ/mol per atom)

Tb3Sn7
Space group Cmmm (No. 65), 20 atoms in the conventional cell
Cell: a = 4.322 Å, b = 26.342 Å, c = 4.406 Å
Tb ×2 at 0.5000 0.5000 0.0000; neighbours 12 Sn at 3.09–3.35 Å, 4 Tb at 4.32–4.41 Å
Tb ×4 at 0.0000 0.6883 0.5000; neighbours 10 Sn at 3.15–3.42 Å, 6 Tb at 3.90–4.41 Å
Sn ×2 at 0.0000 0.5000 0.5000; neighbours 4 Tb at 3.09 Å, 8 Sn at 3.32–3.36 Å
Sn ×4 at 0.0000 0.5964 0.0000; neighbours 6 Sn at 3.09–3.36 Å, 4 Tb at 3.27–3.33 Å
Sn ×4 at 0.0000 0.9044 0.5000; neighbours 6 Sn at 3.09–3.32 Å, 4 Tb at 3.26–3.35 Å
Sn ×4 at 0.0000 0.7878 0.0000; neighbours 2 Sn at 2.94 Å, 6 Tb at 3.15–3.42 Å
Volume 250.9 Å³ per formula unit, formation energy -640 kJ/mol

Tb5Sn4
Space group Pnma (No. 62), 36 atoms in the conventional cell
Cell: a = 7.916 Å, b = 15.387 Å, c = 8.127 Å
Tb ×8 at 0.6464 0.6234 0.6649; neighbours 6 Sn at 3.01–3.21 Å, 10 Tb at 3.51–4.41 Å
Tb ×8 at 0.4901 0.5938 0.1815; neighbours 7 Sn at 3.17–3.49 Å, 11 Tb at 3.73–4.81 Å
Tb ×4 at 0.8172 0.7500 0.9986; neighbours 6 Sn at 3.05–3.32 Å, 8 Tb at 3.51–3.83 Å
Sn ×8 at 0.6951 0.4592 0.4631; neighbours 8 Tb at 3.01–3.49 Å, 1 Sn at 3.39 Å
Sn ×4 at 0.4490 0.7500 0.8887; neighbours 1 Sn at 2.95 Å, 8 Tb at 3.05–3.40 Å
Sn ×4 at 0.6860 0.7500 0.3537; neighbours 1 Sn at 2.95 Å, 8 Tb at 3.07–3.41 Å
Volume 247.5 Å³ per formula unit, formation energy -785 kJ/mol